## Relaxed crystal structure (calculated, ±0.03 eV per atom)

AuCN3Cl4
Space group P1 (No. 1), 36 atoms in the conventional cell
Cell: a = 4.674 Å, b = 12.737 Å, c = 13.456 Å, α = 77.20 °, β = 85.71 °, γ = 87.76 °
Au ×1 at 0.7323 0.0289 0.4838; neighbours 4 Cl at 2.24–2.41 Å
Au ×1 at 0.9352 0.9962 0.0145; neighbours 4 Cl at 2.27–2.29 Å
Au ×1 at 0.4945 0.4912 0.0090; neighbours 4 Cl at 2.24–2.37 Å
Au ×1 at 0.1060 0.5066 0.5064; neighbours 4 Cl at 2.27–2.59 Å
C ×1 at 0.7979 0.1923 0.2268; neighbours 3 N at 1.34–1.37 Å
C ×1 at 0.2629 0.6986 0.2486; neighbours 3 N at 1.33–1.39 Å
C ×1 at 0.9153 0.8017 0.7797; neighbours 2 N at 1.16–1.32 Å
C ×1 at 0.7879 0.2976 0.7649; neighbours 3 N at 1.33–1.41 Å
N ×1 at 0.0186 0.1760 0.2863; neighbours 1 C at 1.34 Å
N ×1 at 0.2813 0.6869 0.1515; neighbours 1 C at 1.34 Å
N ×1 at 0.5956 0.7442 0.6698; neighbours 1 N at 1.11 Å
N ×1 at 0.6623 0.2991 0.8568; neighbours 1 C at 1.33 Å
N ×1 at 0.7901 0.2890 0.1584; neighbours 1 C at 1.37 Å, 1 Cl at 1.69 Å
N ×1 at 0.5010 0.6556 0.3003; neighbours 1 C at 1.39 Å, 1 Cl at 1.71 Å
N ×1 at 0.7275 0.7701 0.7246; neighbours 1 N at 1.11 Å, 1 C at 1.32 Å
N ×1 at 0.6248 0.3551 0.6853; neighbours 1 C at 1.41 Å, 1 Cl at 1.64 Å
N ×1 at 0.5937 0.1194 0.2290; neighbours 1 C at 1.35 Å, 1 Cl at 1.69 Å
N ×1 at 0.0451 0.7456 0.2934; neighbours 1 C at 1.33 Å
N ×1 at 0.0981 0.8350 0.8172; neighbours 1 C at 1.16 Å
N ×1 at 0.0379 0.2493 0.7473; neighbours 1 C at 1.33 Å
Cl ×1 at 0.0176 0.8756 0.5030; neighbours 1 Au at 2.30 Å
Cl ×1 at 0.0592 0.1730 0.9808; neighbours 1 Au at 2.29 Å
Cl ×1 at 0.4561 0.1808 0.4619; neighbours 1 Au at 2.26 Å
Cl ×1 at 0.8190 0.8201 0.0500; neighbours 1 Au at 2.27 Å
Cl ×1 at 0.7746 0.0367 0.6466; neighbours 1 Au at 2.24 Å
Cl ×1 at 0.6687 0.0249 0.8752; neighbours 1 Au at 2.28 Å
Cl ×1 at 0.6304 0.0036 0.3176; neighbours 1 N at 1.69 Å, 1 Au at 2.41 Å
Cl ×1 at 0.1915 0.9665 0.1559; neighbours 1 Au at 2.28 Å
Cl ×1 at 0.4789 0.6637 0.9254; neighbours 1 Au at 2.24 Å
Cl ×1 at 0.7774 0.3567 0.5710; neighbours 1 N at 1.64 Å, 1 Au at 2.46 Å
Cl ×1 at 0.4904 0.3066 0.0931; neighbours 1 N at 1.69 Å, 1 Au at 2.37 Å
Cl ×1 at 0.4605 0.6589 0.4268; neighbours 1 N at 1.71 Å, 1 Au at 2.59 Å
Cl ×1 at 0.1658 0.4513 0.9061; neighbours 1 Au at 2.29 Å
Cl ×1 at 0.0585 0.5776 0.6496; neighbours 1 Au at 2.30 Å
Cl ×1 at 0.8009 0.5318 0.1177; neighbours 1 Au at 2.27 Å
Cl ×1 at 0.1427 0.4339 0.3660; neighbours 1 Au at 2.27 Å
Volume 194.7 Å³ per formula unit, formation energy 6.65 eV per formula unit